Reactions of solids, 0 K (calculated)

MgTe + ZnO ⟶ MgO + ZnTe   -1.67 ± 0.12 eV
2 Lu2S3 + Zr3N4 ⟶ 4 LuN + 3 ZrS2   3.45 ± 0.6 eV
Sr3N2 + 3 CdSe ⟶ 3 SrSe + Cd3N2   -4.44 ± 0.4 eV
Na2Te + CaI2 ⟶ 2 NaI + CaTe   -0.90 ± 0.18 eV
K2Se + Cs2O ⟶ K2O + Cs2Se   -0.15 ± 0.18 eV
2 NaBr + ZnCl2 ⟶ 2 NaCl + ZnBr2   -0.16 ± 0.05 eV
3 MgI2 + 2 YBr3 ⟶ 3 MgBr2 + 2 YI3   -0.29 ± 0.12 eV
3 CdO + 2 AlCl3 ⟶ 3 CdCl2 + Al2O3   -7.01 ± 0.2 eV
Cd3N2 + 2 AlBr3 ⟶ 3 CdBr2 + 2 AlN   -8.07 ± 0.4 eV
3 MgCl2 + 2 YF3 ⟶ 3 MgF2 + 2 YCl3   -0.19 ± 0.12 eV

---

4 LaN + 3 ZrF4 ⟶ 4 LaF3 + Zr3N4
Formation energies (kJ/mol): LaN -272.2; ZrF4 -1918.8; LaF3 -1724.6; Zr3N4 -1137.0.
ΔE = 4×(-1724.6) + 1×(-1137.0) − 4×(-272.2) − 3×(-1918.8) ≈ -1190 ± 80 kJ/mol

CaCl2 + CdO ⟶ CaO + CdCl2
Formation energies (kJ/mol): CaCl2 -800.9; CdO -256.8; CaO -635.3; CdCl2 -394.3.
ΔE = 1×(-635.3) + 1×(-394.3) − 1×(-800.9) − 1×(-256.8) ≈ 28 ± 8 kJ/mol